# Crystal structures of Na2ZnH16P4O20 (computed, ±7 meV/atom)

1) P2_1/c, 415.1 Å³ per formula unit, relative energy 0 meV/atom; a = 7.179 Å, b = 10.657 Å, c = 12.028 Å, β = 115.6 °
   Na: 6 O at 2.31–2.53 Å
   Zn: 6 O at 2.06–2.17 Å
   P: 4 O at 1.49–1.59 Å
   H: 1 O at 0.97–1.02 Å
   O: 0 to 2 H at 0.97–1.02 Å, 0 to 1 P at 1.49–1.59 Å, 0 to 1 Na at 2.31–2.53 Å, 0 to 1 Zn at 2.06–2.17 Å

2) P2_1/c, 416.9 Å³ per formula unit, relative energy 9 meV/atom; a = 7.218 Å, b = 10.875 Å, c = 11.685 Å, β = 114.6 °
   Na: 6 O at 2.28–2.57 Å
   Zn: 6 O at 2.05–2.18 Å
   P: 4 O at 1.49–1.60 Å
   H: 1 O at 0.97–1.02 Å
   O: 0 to 1 P at 1.49–1.60 Å, 0 to 1 Na at 2.28–2.57 Å, 0 to 2 H at 0.97–1.02 Å, 0 to 1 Zn at 2.05–2.18 Å


# Crystal structures of Na2ZnS2

1) Ibam, 103.5 Å³ per formula unit, relative energy 6 meV/atom; a = 6.380 Å, b = 11.092 Å, c = 5.853 Å
   Na (0.349, 0.143, 0.000): 5 S at 2.75–3.07 Å
   Zn (0.500, 0.500, 0.750): 4 S at 2.36 Å
   S (0.215, 0.112, 0.500): 2 Zn at 2.36 Å, 5 Na at 2.75–3.07 Å
2) P2_1/c, 105.0 Å³ per formula unit, relative energy 0 meV/atom; a = 8.817 Å, b = 7.022 Å, c = 6.799 Å, β = 93.9 °
   Na (0.680, 0.829, 0.050): 5 S at 2.77–3.28 Å
   Na (0.050, 0.736, 0.012): 5 S at 2.78–3.47 Å
   Zn (0.372, 0.904, 0.346): 4 S at 2.28–2.42 Å
   S (0.588, 0.390, 0.803): 3 Zn at 2.34–2.42 Å, 4 Na at 2.77–3.47 Å
   S (0.145, 0.457, 0.747): 1 Zn at 2.28 Å, 6 Na at 2.78–2.84 Å
3) Pbca, 108.9 Å³ per formula unit, relative energy 34 meV/atom; a = 6.757 Å, b = 18.513 Å, c = 6.967 Å
   Na (0.989, 0.928, 0.181): 6 S at 2.72–3.31 Å
   Na (0.675, 0.799, 0.049): 4 S at 2.69–3.10 Å
   Zn (0.139, 0.070, 0.391): 4 S at 2.25–2.60 Å
   S (0.208, 0.956, 0.600): 3 Zn at 2.33–2.60 Å, 5 Na at 2.77–3.31 Å
   S (0.278, 0.834, 0.072): 1 Zn at 2.25 Å, 5 Na at 2.69–2.83 Å


# Crystal structures of Na2ZnSi2O6 (±1.7 kcal/mol)

1) Fdd2, 139.8 Å³ per formula unit, energy above the lowest 0.0 kcal/mol; a = 7.085 Å, b = 21.314 Å, c = 7.405 Å
   Na (0.269, 0.422, 0.524): 6 O at 2.25–3.05 Å
   Zn (0.500, 0.500, 0.251): 4 O at 1.93–1.95 Å
   Si (0.787, 0.417, 0.477): 4 O at 1.59–1.66 Å
   O (0.722, 0.482, 0.395): 1 Si at 1.59 Å, 1 Zn at 1.93 Å, 2 Na at 2.25–3.05 Å
   O (0.599, 0.381, 0.559): 2 Si at 1.66 Å, 2 Na at 2.45–2.51 Å
   O (0.954, 0.422, 0.622): 1 Si at 1.60 Å, 1 Zn at 1.95 Å, 2 Na at 2.34 Å
2) C2/c, 143.5 Å³ per formula unit, energy above the lowest 2.9 kcal/mol; a = 6.121 Å, b = 9.514 Å, c = 9.868 Å, β = 92.5 °
   Na (0.564, 0.176, 0.105): 5 O at 2.26–2.67 Å
   Zn (0.500, 0.770, 0.250): 4 O at 1.94–1.98 Å
   Si (0.152, 0.985, 0.138): 4 O at 1.60–1.65 Å
   O (0.500, 0.408, 0.250): 2 Si at 1.65 Å, 2 Na at 2.67 Å
   O (0.651, 0.879, 0.391): 1 Si at 1.61 Å, 1 Zn at 1.94 Å, 2 Na at 2.26–2.60 Å
   O (0.772, 0.137, 0.308): 1 Si at 1.60 Å, 1 Zn at 1.98 Å, 2 Na at 2.29–2.35 Å
   O (0.000, 0.000, 0.500): 2 Si at 1.62 Å